Crystal structures (computed, ±5 kJ/mol per atom)

YCuGa3
Space group I-4m2 (No. 119), 10 atoms in the conventional cell
Cell: a = 4.042 Å, c = 10.652 Å
Y ×2 at 0.0000 0.0000 0.0000; neighbours 12 Ga at 3.10–3.34 Å, 4 Cu at 3.34 Å, 4 Y at 4.04 Å
Ga ×4 at 0.5000 0.5000 0.1131; neighbours 3 Ga at 2.41–2.49 Å, 2 Cu at 2.49 Å, 4 Y at 3.10 Å
Ga ×2 at 0.0000 0.5000 0.2500; neighbours 4 Ga at 2.49 Å, 4 Cu at 2.86 Å, 4 Y at 3.34 Å
Cu ×2 at 0.5000 0.0000 0.2500; neighbours 8 Ga at 2.49–2.86 Å, 4 Y at 3.34 Å
Volume 87.0 Å³ per formula unit, formation energy -262 kJ/mol

Li4Fe3VP4O16
Space group Pm (No. 6), 28 atoms in the conventional cell
Cell: a = 4.663 Å, b = 5.967 Å, c = 10.257 Å, β = 90.08 °
Li ×2 at 0.5031 0.2519 0.4972; neighbours 6 O at 2.07–2.18 Å
Li ×2 at 0.9993 0.7508 0.9997; neighbours 6 O at 2.06–2.17 Å
V ×1 at 0.4842 0.0000 0.7761; neighbours 6 O at 2.11–2.18 Å
Fe ×1 at 0.0287 0.0000 0.2798; neighbours 6 O at 2.05–2.23 Å
Fe ×1 at 0.5275 0.5000 0.2187; neighbours 6 O at 2.05–2.24 Å
Fe ×1 at 0.9734 0.5000 0.7207; neighbours 6 O at 2.06–2.21 Å
P ×1 at 0.9198 0.0000 0.5927; neighbours 4 O at 1.52–1.56 Å
P ×1 at 0.5831 0.0000 0.0936; neighbours 4 O at 1.52–1.55 Å
P ×1 at 0.0841 0.5000 0.4068; neighbours 4 O at 1.52–1.55 Å
P ×1 at 0.4102 0.5000 0.9080; neighbours 4 O at 1.52–1.55 Å
O ×2 at 0.7844 0.2040 0.6646; neighbours 1 P at 1.56 Å, 1 Fe at 2.06 Å, 1 Li at 2.18 Å, 1 V at 2.18 Å
O ×2 at 0.7178 0.7958 0.1650; neighbours 1 P at 1.55 Å, 2 Fe at 2.05–2.23 Å, 1 Li at 2.16 Å
O ×2 at 0.2184 0.7045 0.3358; neighbours 1 P at 1.55 Å, 2 Fe at 2.05–2.24 Å, 1 Li at 2.14 Å
O ×2 at 0.2734 0.2951 0.8382; neighbours 1 P at 1.55 Å, 1 Li at 2.11 Å, 1 V at 2.12 Å, 1 Fe at 2.21 Å
O ×1 at 0.2451 0.0000 0.5954; neighbours 1 P at 1.52 Å, 1 V at 2.16 Å, 2 Li at 2.17 Å
O ×1 at 0.2576 0.0000 0.0960; neighbours 1 P at 1.52 Å, 2 Li at 2.15 Å, 1 Fe at 2.17 Å
O ×1 at 0.7583 0.5000 0.4045; neighbours 1 P at 1.52 Å, 2 Li at 2.13 Å, 1 Fe at 2.19 Å
O ×1 at 0.7358 0.5000 0.9041; neighbours 1 P at 1.52 Å, 2 Li at 2.17 Å, 1 Fe at 2.18 Å
O ×1 at 0.7082 0.0000 0.9552; neighbours 1 P at 1.54 Å, 2 Li at 2.06 Å, 1 V at 2.11 Å
O ×1 at 0.7940 0.0000 0.4547; neighbours 1 P at 1.53 Å, 2 Li at 2.07 Å, 1 Fe at 2.10 Å
O ×1 at 0.2884 0.5000 0.0472; neighbours 1 P at 1.54 Å, 2 Li at 2.07 Å, 1 Fe at 2.08 Å
O ×1 at 0.2091 0.5000 0.5454; neighbours 1 P at 1.54 Å, 2 Li at 2.08 Å, 1 Fe at 2.11 Å
Volume 285.4 Å³ per formula unit, formation energy -6558 kJ/mol

KBaMg14
Space group P-6m2 (No. 187), 16 atoms in the conventional cell
Cell: a = 6.868 Å, c = 10.563 Å
K ×1 at 0.6667 0.3333 0.0000; neighbours 12 Mg at 3.38–3.43 Å
Ba ×1 at 0.6667 0.3333 0.5000; neighbours 12 Mg at 3.42–3.44 Å
Mg ×3 at 0.6726 0.8363 0.0000; neighbours 10 Mg at 3.23–3.49 Å, 2 K at 3.43 Å
Mg ×3 at 0.6841 0.8421 0.5000; neighbours 8 Mg at 3.25–3.32 Å, 2 Ba at 3.44 Å
Mg ×6 at 0.8465 0.1535 0.2478; neighbours 8 Mg at 3.16–3.44 Å, 1 K at 3.38 Å, 1 Ba at 3.42 Å
Mg ×2 at 0.3333 0.6667 0.2553; neighbours 12 Mg at 3.32–3.44 Å
Volume 431.5 Å³ per formula unit, formation energy 204 kJ/mol